Crystal structures (computed, ±3 kJ/mol per atom)

Ca8Mn5Ti3O21
Space group P1 (No. 1), 148 atoms in the conventional cell
Cell: a = 10.883 Å, b = 10.940 Å, c = 15.212 Å, α = 89.75 °, β = 89.81 °, γ = 88.95 °
Ca: neighbours 7 to 11 O at 2.20–3.11 Å
Ti: neighbours 4 to 6 O at 1.74–2.49 Å
Mn: neighbours 4 to 6 O at 1.82–2.47 Å
O: neighbours 0 to 2 Mn at 1.82–2.47 Å, 2 to 4 Ca at 2.20–3.11 Å, 0 to 2 Ti at 1.74–2.49 Å
Volume 452.7 Å³ per formula unit, formation energy -10319 kJ/mol

Ca8Mn5Ti3O23
Space group P1 (No. 1), 39 atoms in the conventional cell
Cell: a = 7.509 Å, b = 7.576 Å, c = 7.596 Å, α = 90.03 °, β = 90.48 °, γ = 90.09 °
Ca ×1 at 0.7483 0.2580 0.7465; neighbours 11 O at 2.29–3.11 Å
Ca ×1 at 0.7332 0.2811 0.2417; neighbours 9 O at 2.41–2.82 Å
Ca ×1 at 0.7547 0.7371 0.7339; neighbours 11 O at 2.31–3.06 Å
Ca ×1 at 0.7182 0.7517 0.2589; neighbours 11 O at 2.31–3.14 Å
Ca ×1 at 0.2798 0.2541 0.7462; neighbours 11 O at 2.30–3.14 Å
Ca ×1 at 0.2610 0.2637 0.2295; neighbours 10 O at 2.28–2.93 Å
Ca ×1 at 0.2683 0.7170 0.7597; neighbours 10 O at 2.30–3.09 Å
Ca ×1 at 0.2556 0.7309 0.2494; neighbours 12 O at 2.34–3.14 Å
Ti ×1 at 0.9906 0.0030 0.0165; neighbours 5 O at 1.80–1.92 Å
Ti ×1 at 0.0023 0.9969 0.4873; neighbours 5 O at 1.79–1.99 Å
Ti ×1 at 0.5022 0.0009 0.9887; neighbours 6 O at 1.90–2.00 Å
Mn ×1 at 0.9974 0.5022 0.0015; neighbours 6 O at 1.83–1.99 Å
Mn ×1 at 0.0062 0.4972 0.5116; neighbours 6 O at 1.88–2.37 Å
Mn ×1 at 0.4962 0.9992 0.4897; neighbours 6 O at 1.88–1.99 Å
Mn ×1 at 0.5046 0.5028 0.9973; neighbours 6 O at 1.89–1.94 Å
Mn ×1 at 0.5018 0.4982 0.4994; neighbours 6 O at 1.89–1.93 Å
O ×1 at 0.9356 0.9964 0.2469; neighbours 2 Ti at 1.80–1.89 Å, 3 Ca at 2.47–3.14 Å
O ×1 at 0.9540 0.5027 0.7635; neighbours 2 Mn at 1.83–1.96 Å, 4 Ca at 2.33–3.09 Å
O ×1 at 0.0426 0.4929 0.2603; neighbours 2 Mn at 1.93–1.99 Å, 4 Ca at 2.40–3.13 Å
O ×1 at 0.4439 0.9802 0.7317; neighbours 1 Mn at 1.89 Å, 1 Ti at 2.00 Å, 4 Ca at 2.40–3.11 Å
O ×1 at 0.5440 0.0235 0.2342; neighbours 1 Ti at 1.90 Å, 1 Mn at 1.99 Å, 4 Ca at 2.41–3.10 Å
O ×1 at 0.5336 0.5249 0.7505; neighbours 2 Mn at 1.90–1.93 Å, 4 Ca at 2.31–2.80 Å
O ×1 at 0.4734 0.4786 0.2469; neighbours 2 Mn at 1.92 Å, 4 Ca at 2.28–2.77 Å
O ×1 at 0.7567 0.9758 0.9232; neighbours 2 Ti at 1.90–1.99 Å, 3 Ca at 2.31–3.08 Å
O ×1 at 0.7424 0.9739 0.5287; neighbours 1 Mn at 1.88 Å, 1 Ti at 1.99 Å, 3 Ca at 2.38–2.71 Å
O ×1 at 0.7517 0.5384 0.0449; neighbours 2 Mn at 1.90 Å, 4 Ca at 2.31–3.10 Å
O ×1 at 0.7560 0.5145 0.4668; neighbours 2 Mn at 1.91–1.93 Å, 4 Ca at 2.41–2.88 Å
O ×1 at 0.2415 0.0425 0.0034; neighbours 2 Ti at 1.91–1.99 Å, 4 Ca at 2.40–3.09 Å
O ×1 at 0.2492 0.0171 0.4179; neighbours 1 Mn at 1.93 Å, 1 Ti at 1.94 Å, 3 Ca at 2.36–3.08 Å
O ×1 at 0.2507 0.4686 0.9675; neighbours 2 Mn at 1.94 Å, 4 Ca at 2.35–2.92 Å
O ×1 at 0.2547 0.4824 0.5412; neighbours 2 Mn at 1.88 Å, 4 Ca at 2.34–2.91 Å
O ×1 at 0.9590 0.2538 0.0084; neighbours 1 Mn at 1.90 Å, 1 Ti at 1.92 Å, 4 Ca at 2.47–3.14 Å
O ×1 at 0.0111 0.1999 0.6078; neighbours 1 Ti at 1.79 Å, 2 Ca at 2.29–2.30 Å, 1 Mn at 2.37 Å
O ×1 at 0.0393 0.7553 0.9966; neighbours 1 Ti at 1.92 Å, 1 Mn at 1.94 Å, 4 Ca at 2.51–3.14 Å
O ×1 at 0.0330 0.7793 0.5749; neighbours 1 Ti at 1.79 Å, 1 Mn at 2.20 Å, 3 Ca at 2.30–3.02 Å
O ×1 at 0.5344 0.2557 0.9736; neighbours 1 Mn at 1.89 Å, 1 Ti at 1.95 Å, 4 Ca at 2.37–2.84 Å
O ×1 at 0.5219 0.2481 0.5182; neighbours 2 Mn at 1.91 Å, 4 Ca at 2.42–2.93 Å
O ×1 at 0.4707 0.7518 0.0197; neighbours 1 Mn at 1.91 Å, 1 Ti at 1.92 Å, 4 Ca at 2.39–3.06 Å
O ×1 at 0.4798 0.7496 0.4654; neighbours 2 Mn at 1.90–1.93 Å, 4 Ca at 2.34–2.89 Å
Volume 432.1 Å³ per formula unit, formation energy -10818 kJ/mol

CaMnTi2O6
Space group P4_2mc (No. 105), 40 atoms in the conventional cell
Cell: a = 7.485 Å, c = 7.626 Å
Ca ×2 at 0.0000 0.0000 0.5484; neighbours 10 O at 2.39–2.71 Å
Ca ×2 at 0.5000 0.5000 0.4965; neighbours 10 O at 2.32–2.71 Å
Ti ×8 at 0.2560 0.2412 0.7839; neighbours 6 O at 1.83–2.14 Å
Mn ×2 at 0.0000 0.5000 0.5864; neighbours 6 O at 2.16–2.37 Å
Mn ×2 at 0.0000 0.5000 0.0183; neighbours 4 O at 2.08–2.11 Å
O ×4 at 0.0000 0.1961 0.8013; neighbours 2 Ti at 1.95 Å, 2 Ca at 2.39–2.42 Å
O ×4 at 0.5000 0.2020 0.3254; neighbours 2 Ti at 2.00 Å, 2 Mn at 2.11–2.37 Å, 1 Ca at 2.58 Å
O ×4 at 0.5000 0.3049 0.7321; neighbours 2 Ti at 1.93 Å, 2 Ca at 2.32–2.49 Å
O ×4 at 0.0000 0.2898 0.1971; neighbours 2 Ti at 1.94 Å, 1 Mn at 2.08 Å, 1 Ca at 2.45 Å
O ×8 at 0.1974 0.3022 0.5157; neighbours 2 Ti at 1.83–2.14 Å, 1 Mn at 2.16 Å, 2 Ca at 2.71 Å
Volume 106.8 Å³ per formula unit, formation energy -3036 kJ/mol